Relaxed crystal structure (calculated, machine-learned potential, ±0.05 eV/atom)

### ReCo
Space group P-6m2 (No. 187), 2 atoms in the conventional cell
Cell: a = 2.658 Å, c = 4.148 Å
Co ×1 at 0.3333 0.6667 0.5000
Re ×1 at 0.6667 0.3333 0.0000
Volume 25.4 Å³ per formula unit, formation energy 0.103 eV/atom
Same arrangement of atoms: PmSm, PmZr, TbNd, LaAc